Relaxed crystal structures (calculated, from a machine-learned potential, ±1.5 kcal/mol per atom)

Li5La3Nb2O12
Space group Cc (No. 9), 176 atoms in the conventional cell
Cell: a = 17.955 Å, b = 12.708 Å, c = 12.709 Å, β = 134.65 °
Li ×4 at 0.4928 0.8754 0.7338; neighbours 4 O at 1.86–2.00 Å
Li ×4 at 0.3743 0.7500 0.3771; neighbours 4 O at 1.94 Å
Li ×4 at 0.2567 0.9889 0.1347; neighbours 4 O at 1.87–2.01 Å
Li ×4 at 0.1730 0.1476 0.1080; neighbours 4 O at 1.85–2.36 Å
Li ×4 at 0.5753 0.8184 0.9774; neighbours 4 O at 1.84–2.33 Å
Li ×4 at 0.0097 0.1282 0.2868; neighbours 4 O at 1.83–2.07 Å
Li ×4 at 0.3742 0.5759 0.0492; neighbours 4 O at 1.86–2.15 Å
Li ×4 at 0.7359 0.9749 0.8635; neighbours 4 O at 1.82–2.12 Å
Li ×4 at 0.5713 0.3164 0.6725; neighbours 4 O at 1.88–2.30 Å
Li ×4 at 0.6766 0.1528 0.7466; neighbours 4 O at 1.87–2.28 Å
La ×4 at 0.2500 0.9989 0.3819; neighbours 8 O at 2.44–2.79 Å
La ×4 at 0.6242 0.2468 0.1289; neighbours 8 O at 2.45–2.70 Å
La ×4 at 0.2475 0.4990 0.1258; neighbours 8 O at 2.45–2.59 Å
La ×4 at 0.4995 0.1203 0.7519; neighbours 8 O at 2.43–2.76 Å
La ×4 at 0.5005 0.6259 0.7529; neighbours 8 O at 2.43–2.60 Å
La ×4 at 0.3741 0.2466 0.3740; neighbours 8 O at 2.45–2.60 Å
Nb ×4 at 0.2542 0.7499 0.5030; neighbours 6 O at 1.93–2.09 Å
Nb ×4 at 0.9919 0.5048 0.9928; neighbours 6 O at 1.92–2.10 Å
Nb ×4 at 0.9958 0.9944 0.9962; neighbours 6 O at 1.93–2.09 Å
Nb ×4 at 0.2549 0.7506 0.0143; neighbours 6 O at 1.92–2.10 Å
O ×4 at 0.3965 0.7772 0.7029; neighbours 1 Li at 1.94 Å, 1 Nb at 2.00 Å, 2 La at 2.43–2.49 Å
O ×4 at 0.6077 0.7802 0.8143; neighbours 1 Li at 1.95 Å, 1 Nb at 1.99 Å, 2 La at 2.46–2.60 Å
O ×4 at 0.4425 0.9736 0.5876; neighbours 1 Li at 1.86 Å, 1 Nb at 1.95 Å, 2 La at 2.43–2.49 Å
O ×4 at 0.2173 0.1995 0.3244; neighbours 3 Li at 1.88–2.36 Å, 1 Nb at 2.10 Å, 2 La at 2.49–2.60 Å
O ×4 at 0.2765 0.8037 0.3849; neighbours 1 Nb at 1.93 Å, 1 Li at 1.95 Å, 2 La at 2.47–2.52 Å
O ×4 at 0.4732 0.6453 0.5282; neighbours 1 Nb at 1.93 Å, 1 Li at 1.95 Å, 2 La at 2.45–2.55 Å
O ×4 at 0.6383 0.0528 0.1663; neighbours 1 Li at 1.82 Å, 1 Nb at 2.00 Å, 2 La at 2.45–2.49 Å
O ×4 at 0.6416 0.5434 0.6173; neighbours 1 Nb at 1.95 Å, 1 Li at 1.96 Å, 2 La at 2.49–2.70 Å
O ×4 at 0.3506 0.0543 0.3263; neighbours 1 Li at 1.92 Å, 1 Nb at 1.98 Å, 2 La at 2.46–2.48 Å
O ×4 at 0.4688 0.8560 0.4159; neighbours 1 Nb at 1.92 Å, 1 Li at 1.94 Å, 2 La at 2.49–2.52 Å
O ×4 at 0.5288 0.6484 0.9814; neighbours 3 Li at 1.85–2.33 Å, 1 Nb at 2.09 Å, 2 La at 2.46–2.59 Å
O ×4 at 0.2183 0.2988 0.1202; neighbours 3 Li at 1.84–2.28 Å, 1 Nb at 2.09 Å, 2 La at 2.45–2.59 Å
O ×4 at 0.7786 0.1958 0.1766; neighbours 1 Nb at 1.92 Å, 1 Li at 1.94 Å, 2 La at 2.47–2.54 Å
O ×4 at 0.5492 0.9635 0.9068; neighbours 2 Li at 1.96–2.00 Å, 1 Nb at 2.03 Å, 2 La at 2.48–2.59 Å
O ×4 at 0.4422 0.5269 0.3010; neighbours 1 Li at 1.86 Å, 1 Nb at 1.95 Å, 2 La at 2.48–2.52 Å
O ×4 at 0.3065 0.8921 0.0854; neighbours 1 Li at 1.87 Å, 1 Nb at 1.93 Å, 2 La at 2.44–2.49 Å
O ×4 at 0.1992 0.8943 0.4882; neighbours 2 Li at 1.96–2.01 Å, 1 Nb at 2.03 Å, 2 La at 2.48–2.60 Å
O ×4 at 0.1093 0.7721 0.9134; neighbours 1 Li at 1.83 Å, 1 Nb at 1.96 Å, 2 La at 2.48–2.58 Å
O ×4 at 0.4007 0.2808 0.5998; neighbours 2 Li at 1.88–2.07 Å, 1 Nb at 2.05 Å, 2 La at 2.50–2.59 Å
O ×4 at 0.3064 0.3946 0.0323; neighbours 1 Li at 1.85 Å, 1 Nb at 1.97 Å, 2 La at 2.46–2.52 Å
O ×4 at 0.7119 0.1030 0.9254; neighbours 3 Li at 1.98–2.15 Å, 1 Nb at 2.04 Å, 2 La at 2.52–2.76 Å
O ×4 at 0.0360 0.0392 0.1850; neighbours 3 Li at 1.98–2.14 Å, 1 Nb at 2.04 Å, 2 La at 2.52–2.79 Å
O ×4 at 0.0319 0.3530 0.0839; neighbours 3 Li at 1.87–2.30 Å, 1 Nb at 2.10 Å, 2 La at 2.47–2.60 Å
O ×4 at 0.8486 0.0533 0.8817; neighbours 2 Li at 1.86–2.12 Å, 1 Nb at 2.06 Å, 2 La at 2.45–2.60 Å
Volume 257.9 Å³ per formula unit, formation energy -1554 kcal/mol

URhGa5
Space group P4/mmm (No. 123), 7 atoms in the conventional cell
Cell: a = 4.270 Å, c = 6.818 Å
U ×1 at 0.0000 0.0000 0.0000; neighbours 12 Ga at 2.97–3.02 Å, 2 Rh at 3.41 Å, 4 U at 4.27 Å
Ga ×1 at 0.5000 0.5000 0.0000; neighbours 8 Ga at 2.97 Å, 4 U at 3.02 Å
Ga ×4 at 0.5000 0.0000 0.6980; neighbours 2 Rh at 2.53 Å, 7 Ga at 2.70–3.02 Å, 2 U at 2.97 Å
Rh ×1 at 0.0000 0.0000 0.5000; neighbours 8 Ga at 2.53 Å, 2 U at 3.41 Å
Volume 124.3 Å³ per formula unit, formation energy -93 kcal/mol

PaCl5
Space group C2/c (No. 15), 24 atoms in the conventional cell
Cell: a = 7.893 Å, b = 11.266 Å, c = 8.386 Å, β = 107.06 °
Pa ×4 at 0.5000 0.4277 0.7500; neighbours 7 Cl at 2.46–2.76 Å
Cl ×8 at 0.5040 0.3691 0.4360; neighbours 2 Pa at 2.72–2.76 Å
Cl ×4 at 0.5000 0.7930 0.2500; neighbours 1 Pa at 2.49 Å
Cl ×8 at 0.6735 0.0651 0.1583; neighbours 1 Pa at 2.46 Å
Volume 178.2 Å³ per formula unit, formation energy -284 kcal/mol

Ce6N8O33
Space group P-1 (No. 2), 47 atoms in the conventional cell
Cell: a = 8.484 Å, b = 9.197 Å, c = 9.521 Å, α = 71.12 °, β = 83.61 °, γ = 78.61 °
Ce ×2 at 0.2110 0.5460 0.3077; neighbours 9 O at 2.18–2.69 Å
Ce ×2 at 0.0475 0.2260 0.5149; neighbours 9 O at 2.18–3.31 Å
Ce ×2 at 0.8036 0.5551 0.3172; neighbours 9 O at 2.17–2.63 Å
N ×2 at 0.5823 0.7746 0.8134; neighbours 3 O at 1.22–1.26 Å
N ×2 at 0.4781 0.7415 0.2222; neighbours 3 O at 1.23–1.31 Å
N ×2 at 0.2224 0.5756 0.9254; neighbours 3 O at 1.24–1.26 Å
N ×2 at 0.2855 0.9353 0.5560; neighbours 3 O at 1.20–1.32 Å
O ×2 at 0.0445 0.3920 0.2909; neighbours 3 Ce at 2.18–2.33 Å
O ×2 at 0.5957 0.8073 0.1975; neighbours 1 N at 1.23 Å, 1 Ce at 2.63 Å
O ×2 at 0.3997 0.8448 0.5329; neighbours 1 N at 1.20 Å
O ×2 at 0.5763 0.6429 0.8146; neighbours 1 N at 1.22 Å, 1 Ce at 2.69 Å
O ×2 at 0.9800 0.7240 0.2718; neighbours 3 Ce at 2.20–2.28 Å
O ×2 at 0.2120 0.6484 0.4896; neighbours 3 Ce at 2.17–2.27 Å
O ×2 at 0.5038 0.5899 0.2800; neighbours 1 N at 1.31 Å, 2 Ce at 2.55–2.57 Å
O ×2 at 0.1475 0.9588 0.4935; neighbours 1 N at 1.32 Å, 2 Ce at 2.50–2.62 Å
O ×2 at 0.2695 0.3402 0.4987; neighbours 3 Ce at 2.18–2.30 Å
O ×2 at 0.6756 0.8578 0.7347; neighbours 1 N at 1.23 Å, 1 Ce at 3.31 Å
O ×2 at 0.6605 0.1930 0.8054; neighbours 1 N at 1.23 Å, 1 Ce at 2.68 Å
O ×1 at 0.0000 0.5000 0.5000; neighbours 6 Ce at 2.41–2.43 Å
O ×2 at 0.4885 0.8361 0.8980; neighbours 1 N at 1.26 Å
O ×2 at 0.2056 0.4352 0.9535; neighbours 1 N at 1.26 Å, 1 Ce at 2.56 Å
O ×2 at 0.2202 0.6341 0.0262; neighbours 1 N at 1.24 Å, 1 Ce at 2.53 Å
O ×2 at 0.2849 0.0201 0.6360; neighbours 1 N at 1.25 Å, 1 Ce at 2.56 Å
O ×2 at 0.2421 0.6542 0.7931; neighbours 1 N at 1.25 Å, 1 Ce at 2.58 Å
Volume 688.2 Å³ per formula unit, formation energy -1530 kcal/mol

ReH2NO2
Space group P1 (No. 1), 24 atoms in the conventional cell
Cell: a = 5.600 Å, b = 5.707 Å, c = 8.419 Å, α = 72.89 °, β = 73.18 °, γ = 61.20 °
Re ×1 at 0.9117 0.7093 0.4440; neighbours 3 O at 1.75–2.15 Å, 3 N at 1.90–1.92 Å
Re ×1 at 0.8661 0.4603 0.8380; neighbours 5 O at 1.98–2.08 Å, 1 N at 2.12 Å, 2 Re at 2.50–2.57 Å
Re ×1 at 0.8741 0.9063 0.8384; neighbours 6 O at 1.92–2.08 Å, 2 Re at 2.51–2.57 Å
Re ×1 at 0.4338 0.8958 0.8340; neighbours 5 O at 1.93–2.07 Å, 1 N at 2.11 Å, 2 Re at 2.50 Å
H ×1 at 0.2961 0.3036 0.9865; neighbours 1 N at 1.03 Å
H ×1 at 0.5304 0.8533 0.2735; neighbours 1 N at 1.01 Å
H ×1 at 0.3280 0.2709 0.3557; neighbours 1 N at 1.01 Å
H ×1 at 0.1230 0.1237 0.0997; neighbours 1 N at 1.02 Å
H ×1 at 0.9138 0.3346 0.3222; neighbours 1 N at 1.01 Å
H ×1 at 0.6779 0.0685 0.1976; neighbours 1 N at 1.02 Å
H ×1 at 0.4066 0.5423 0.2680; neighbours 1 N at 1.01 Å
H ×1 at 0.6952 0.3693 0.5106; neighbours 1 N at 1.02 Å
N ×1 at 0.1880 0.2052 0.9796; neighbours 2 H at 1.02 Å, 2 Re at 2.11 Å
N ×1 at 0.6433 0.9293 0.2977; neighbours 2 H at 1.01 Å, 1 Re at 1.92 Å
N ×1 at 0.2658 0.4739 0.3405; neighbours 2 H at 1.01 Å, 1 Re at 1.90 Å
N ×1 at 0.8362 0.4267 0.4233; neighbours 2 H at 1.01 Å, 1 Re at 1.92 Å
O ×1 at 0.7078 0.1985 0.9625; neighbours 2 Re at 1.92–1.98 Å
O ×1 at 0.0421 0.9499 0.3474; neighbours 1 Re at 1.75 Å
O ×1 at 0.6697 0.6922 0.0164; neighbours 3 Re at 2.01–2.08 Å
O ×1 at 0.0658 0.6541 0.6645; neighbours 3 Re at 1.98–2.15 Å
O ×1 at 0.6130 0.1131 0.6806; neighbours 2 Re at 1.93–1.96 Å
O ×1 at 0.6285 0.6637 0.6539; neighbours 3 Re at 2.02–2.05 Å
O ×1 at 0.0940 0.1306 0.7152; neighbours 3 Re at 2.06–2.08 Å
O ×1 at 0.1889 0.7247 0.9505; neighbours 2 Re at 1.92 Å
Volume 55.5 Å³ per formula unit, formation energy -98 kcal/mol

CsTi2Cu2Te8
Space group Cm (No. 8), 26 atoms in the conventional cell
Cell: a = 19.514 Å, b = 3.916 Å, c = 13.034 Å, β = 128.75 °
Cs ×2 at 0.4900 0.5000 0.6220; neighbours 10 Te at 3.74–4.73 Å, 2 Cs at 3.92 Å, 3 Cu at 4.64–4.66 Å, 2 Ti at 4.87–4.95 Å
Ti ×2 at 0.1985 0.5000 0.1950; neighbours 6 Te at 2.64–2.86 Å, 2 Cu at 3.05 Å, 2 Ti at 3.92 Å, 1 Cs at 4.87 Å
Ti ×2 at 0.8028 0.5000 0.8120; neighbours 6 Te at 2.64–2.85 Å, 2 Cu at 2.98 Å, 2 Ti at 3.92 Å, 1 Cs at 4.95 Å
Cu ×2 at 0.7626 0.0000 0.9398; neighbours 4 Te at 2.58–2.68 Å, 2 Cu at 2.73 Å, 2 Ti at 2.98 Å, 2 Cs at 4.66 Å
Cu ×2 at 0.2392 0.0000 0.0607; neighbours 4 Te at 2.56–2.64 Å, 2 Cu at 2.73 Å, 2 Ti at 3.05 Å, 1 Cs at 4.64 Å
Te ×2 at 0.6266 0.0000 0.9433; neighbours 3 Cu at 2.61–2.68 Å, 1 Ti at 2.64 Å, 2 Cs at 3.81 Å
Te ×2 at 0.3760 0.0000 0.0639; neighbours 3 Cu at 2.62–2.64 Å, 1 Ti at 2.64 Å
Te ×2 at 0.6776 0.0000 0.6890; neighbours 1 Cu at 2.58 Å, 2 Ti at 2.73 Å, 2 Cs at 3.74 Å
Te ×2 at 0.3239 0.0000 0.3100; neighbours 1 Cu at 2.56 Å, 2 Ti at 2.74 Å, 2 Cs at 3.79 Å
Te ×2 at 0.9249 0.0000 0.8556; neighbours 2 Ti at 2.85 Å, 3 Te at 3.03–3.27 Å, 1 Cs at 3.97 Å
Te ×2 at 0.0752 0.0000 0.1485; neighbours 2 Ti at 2.86 Å, 3 Te at 3.03–3.21 Å
Te ×2 at 0.6841 0.0000 0.3987; neighbours 1 Ti at 2.84 Å, 4 Te at 2.93–3.21 Å, 1 Cs at 4.73 Å
Te ×2 at 0.3082 0.0000 0.5983; neighbours 1 Ti at 2.85 Å, 4 Te at 2.93–3.27 Å, 2 Cs at 3.89 Å
Volume 388.4 Å³ per formula unit, formation energy -180 kcal/mol

---

Relaxed crystal structures (±0.05 eV per atom)

### VPO4
Space group C2/c (No. 15), 72 atoms in the conventional cell
Cell: a = 14.193 Å, b = 8.510 Å, c = 8.398 Å, β = 123.87 °
V ×4 at 0.2500 0.7500 0.0000; neighbours 6 O at 2.03–2.11 Å, 2 V at 2.86 Å
V ×8 at 0.3927 0.2487 0.3595; neighbours 6 O at 1.91–2.07 Å, 1 V at 2.86 Å
P ×8 at 0.1481 0.1023 0.0447; neighbours 4 O at 1.49–1.56 Å
P ×4 at 0.5000 0.0449 0.7500; neighbours 4 O at 1.50–1.56 Å
O ×8 at 0.9659 0.1428 0.4920; neighbours 1 P at 1.51 Å, 1 V at 1.91 Å
O ×8 at 0.0544 0.4473 0.6736; neighbours 1 P at 1.50 Å, 1 V at 1.91 Å
O ×8 at 0.1618 0.1589 0.8907; neighbours 1 P at 1.49 Å, 1 V at 1.95 Å
O ×8 at 0.1737 0.9220 0.0629; neighbours 1 P at 1.56 Å, 2 V at 2.04 Å
O ×8 at 0.2346 0.1718 0.2486; neighbours 1 P at 1.56 Å, 2 V at 2.00–2.11 Å
O ×8 at 0.4040 0.1548 0.5966; neighbours 1 P at 1.56 Å, 2 V at 2.03–2.07 Å
Volume 70.2 Å³ per formula unit, formation energy −15.30 eV per formula unit

### B8NH10
Space group P2_1/c (No. 14), 76 atoms in the conventional cell
Cell: a = 5.784 Å, b = 9.904 Å, c = 12.970 Å, β = 109.14 °
B ×4 at 0.5240 0.3922 0.2024; neighbours 1 H at 1.18 Å, 4 B at 1.68–1.89 Å, 1 N at 1.68 Å
B ×4 at 0.6825 0.2555 0.3023; neighbours 2 H at 1.18–1.36 Å, 1 N at 1.64 Å, 3 B at 1.72–1.92 Å
B ×4 at 0.6532 0.1478 0.1245; neighbours 1 H at 1.18 Å, 1 N at 1.53 Å, 2 B at 1.67–1.79 Å
B ×4 at 0.5625 0.3165 0.0806; neighbours 1 H at 1.18 Å, 1 N at 1.71 Å, 4 B at 1.75–1.83 Å
B ×4 at 0.7961 0.4153 0.2997; neighbours 1 H at 1.18 Å, 4 B at 1.68–1.74 Å
B ×4 at 0.8652 0.2586 0.1185; neighbours 1 H at 1.19 Å, 4 B at 1.67–1.82 Å
B ×4 at 0.8040 0.4160 0.1677; neighbours 1 H at 1.19 Å, 5 B at 1.73–1.83 Å
B ×4 at 0.9712 0.2918 0.2648; neighbours 2 H at 1.19–1.35 Å, 4 B at 1.74–1.92 Å
H ×4 at 0.3232 0.1925 0.1689; neighbours 1 N at 1.02 Å
H ×4 at 0.3349 0.4468 0.1885; neighbours 1 B at 1.18 Å
H ×4 at 0.6282 0.2044 0.3732; neighbours 1 B at 1.18 Å
H ×4 at 0.6035 0.0350 0.0970; neighbours 1 B at 1.18 Å
H ×4 at 0.3983 0.3319 0.9988; neighbours 1 B at 1.18 Å
H ×4 at 0.8568 0.4967 0.3701; neighbours 1 B at 1.18 Å
H ×4 at 0.8762 0.1816 0.2970; neighbours 2 B at 1.35 Å
H ×4 at 0.9858 0.2504 0.0603; neighbours 1 B at 1.19 Å
H ×4 at 0.8787 0.5131 0.1353; neighbours 1 B at 1.19 Å
H ×4 at 0.1802 0.2801 0.3180; neighbours 1 B at 1.19 Å
N ×4 at 0.4960 0.2253 0.1789; neighbours 1 H at 1.02 Å, 4 B at 1.53–1.71 Å
Volume 175.5 Å³ per formula unit, formation energy 0.69 eV per formula unit